## Relaxed crystal structures (calculated, machine-learned potential, ±5 kJ/mol per atom)

### LiNiP3O9
Space group P-1 (No. 2), 56 atoms in the conventional cell
Cell: a = 9.199 Å, b = 9.216 Å, c = 9.479 Å, α = 109.81 °, β = 104.39 °, γ = 108.75 °
Li ×2; neighbours 5 O at 1.98–2.07 Å
Li ×2; neighbours 4 O at 1.96–2.36 Å
Ni ×2; neighbours 6 O at 1.97–2.10 Å
Ni ×2; neighbours 6 O at 1.98–2.12 Å
P ×2; neighbours 4 O at 1.49–1.58 Å
P ×2; neighbours 4 O at 1.46–1.60 Å
P ×2; neighbours 4 O at 1.47–1.60 Å
P ×2; neighbours 4 O at 1.49–1.57 Å
P ×2; neighbours 4 O at 1.46–1.59 Å
P ×2; neighbours 4 O at 1.49–1.58 Å
O ×2; neighbours 2 P at 1.58–1.60 Å
O ×2; neighbours 1 P at 1.47 Å, 1 Ni at 1.98 Å
O ×2; neighbours 2 P at 1.58–1.60 Å
O ×2; neighbours 2 P at 1.57–1.60 Å
O ×2; neighbours 2 P at 1.58 Å
O ×2; neighbours 1 P at 1.46 Å, 1 Ni at 1.97 Å
O ×2; neighbours 1 P at 1.50 Å, 2 Ni at 2.10 Å
O ×2; neighbours 1 P at 1.50 Å, 2 Ni at 2.08–2.12 Å
O ×2; neighbours 2 P at 1.57 Å
O ×2; neighbours 2 P at 1.58 Å
O ×2; neighbours 1 P at 1.48 Å, 2 Li at 1.96–1.98 Å
O ×2; neighbours 1 P at 1.49 Å, 1 Ni at 2.08 Å, 1 Li at 2.36 Å
O ×2; neighbours 1 P at 1.46 Å, 1 Ni at 1.99 Å
O ×2; neighbours 1 P at 1.49 Å, 3 Li at 2.04–2.10 Å
O ×2; neighbours 1 P at 1.49 Å, 1 Ni at 2.06 Å
O ×2; neighbours 1 P at 1.50 Å, 1 Ni at 2.06 Å, 1 Li at 2.07 Å
O ×2; neighbours 1 P at 1.50 Å, 1 Li at 2.04 Å, 1 Ni at 2.09 Å
O ×2; neighbours 1 P at 1.49 Å, 1 Li at 1.98 Å, 1 Ni at 2.02 Å
Volume 163.9 Å³ per formula unit, formation energy -3198 kJ/mol

---

### Ge2Sb2Te5
Space group P-3m1 (No. 164), 9 atoms in the conventional cell
Cell: a = 4.218 Å, c = 16.929 Å
Ge ×2; neighbours 6 Te at 2.95–2.97 Å
Sb ×2; neighbours 6 Te at 2.98–3.15 Å
Te ×1; neighbours 6 Ge at 2.97 Å
Te ×2; neighbours 3 Ge at 2.95 Å, 3 Sb at 3.15 Å
Te ×2; neighbours 3 Sb at 2.98 Å
Volume 260.8 Å³ per formula unit, formation energy -77 kJ/mol

---

### Sr2MgCu3Cl2O4
Space group P-1 (No. 2), 12 atoms in the conventional cell
Cell: a = 5.727 Å, b = 5.762 Å, c = 9.238 Å, α = 82.15 °, β = 85.00 °, γ = 63.51 °
Sr ×2; neighbours 2 O at 2.35 Å, 3 Cl at 2.94–3.06 Å
Mg ×1; neighbours 4 O at 1.98–2.01 Å
Cu ×1; neighbours 2 O at 1.84 Å
Cu ×1; neighbours 2 O at 1.81 Å
Cu ×1; neighbours 4 O at 1.94 Å
Cl ×2; neighbours 3 Sr at 2.94–3.06 Å
O ×2; neighbours 2 Cu at 1.81–1.95 Å, 1 Mg at 1.98 Å, 1 Sr at 2.35 Å
O ×2; neighbours 2 Cu at 1.84–1.94 Å, 1 Mg at 2.01 Å, 1 Sr at 2.36 Å
Volume 270.2 Å³ per formula unit, formation energy -2165 kJ/mol

---

### Er3FeGe3
Space group Cmcm (No. 63), 28 atoms in the conventional cell
Cell: a = 4.049 Å, b = 10.357 Å, c = 13.311 Å
Er ×8; neighbours 6 Ge at 2.91–3.03 Å, 3 Fe at 3.27 Å, 8 Er at 3.46–4.05 Å
Er ×4; neighbours 7 Ge at 2.88–3.06 Å, 2 Fe at 3.33 Å, 8 Er at 3.54–4.05 Å
Fe ×4; neighbours 4 Ge at 2.49 Å, 8 Er at 3.27–3.33 Å
Ge ×8; neighbours 2 Fe at 2.49 Å, 1 Ge at 2.64 Å, 6 Er at 2.93–3.03 Å
Ge ×4; neighbours 2 Ge at 2.64 Å, 7 Er at 2.88–3.06 Å
Volume 139.5 Å³ per formula unit, formation energy -520 kJ/mol